Relaxed crystal structure (calculated, ±0.05 eV/atom)

### Ir5Sn7
Space group I4mm (No. 107), 24 atoms in the conventional cell
Cell: a = 8.522 Å, c = 6.430 Å
Sn ×8 at 0.2145 0.2145 0.5125
Sn ×4 at 0.0000 0.5000 0.4150
Sn ×2 at 0.0000 0.0000 0.9000
Ir ×8 at 0.2567 0.5000 0.6769
Ir ×2 at 0.0000 0.0000 0.4982
Volume 233.5 Å³ per formula unit, formation energy -0.318 eV/atom

---

Relaxed crystal structures (±0.05 eV per atom)

### IrSn4
Space group Ccce (No. 68), 20 atoms in the conventional cell, origin choice 2
Cell: a = 6.286 Å, b = 11.409 Å, c = 6.238 Å
Sn ×16 at 0.6740 0.8777 0.4228; neighbours 2 Ir at 2.74 Å, 7 Sn at 2.95–3.29 Å
Ir ×4 at 0.5000 0.2500 0.2500; neighbours 8 Sn at 2.74 Å
Volume 111.8 Å³ per formula unit, formation energy -1.12 eV per formula unit

### Sr3Ir4Sn4
Space group I-43m (No. 217), 22 atoms in the conventional cell
Cell: a = 8.058 Å
Sr ×6 at 0.0000 0.5000 0.0000; neighbours 8 Sn at 3.31–3.83 Å, 4 Ir at 3.34 Å, 4 Sr at 4.03 Å
Sn ×8 at 0.3069 0.6931 0.3069; neighbours 4 Ir at 2.55–2.68 Å, 6 Sr at 3.31–3.83 Å
Ir ×8 at 0.8757 0.8757 0.8757; neighbours 4 Sn at 2.55–2.68 Å, 3 Ir at 2.83 Å, 3 Sr at 3.34 Å
Volume 261.6 Å³ per formula unit, formation energy -5.92 eV per formula unit
Same arrangement of atoms: Ca3Ir4Ge4, Eu3Ni4Ga4, Ca3Ni4Ga4

### Ir2Sn3Te3
Space group R-3 (No. 148), 96 atoms in the conventional cell
Cell: a = 13.147 Å, c = 16.134 Å
Sn ×18 at 0.1188 0.7225 0.2220; neighbours 2 Ir at 2.58–2.59 Å, 2 Te at 2.88–3.05 Å
Sn ×18 at 0.6687 0.1705 0.1725; neighbours 2 Ir at 2.58 Å, 2 Te at 2.88–3.05 Å
Te ×18 at 0.7322 0.6144 0.2677; neighbours 2 Ir at 2.64–2.66 Å, 2 Sn at 2.88–3.05 Å
Te ×18 at 0.5139 0.6835 0.3329; neighbours 2 Ir at 2.64–2.66 Å, 2 Sn at 2.88–3.05 Å
Ir ×18 at 0.1672 0.3342 0.0814; neighbours 3 Sn at 2.58–2.59 Å, 3 Te at 2.64–2.66 Å
Ir ×6 at 0.3333 0.6667 0.4165; neighbours 3 Sn at 2.59 Å, 3 Te at 2.64 Å
Volume 201.3 Å³ per formula unit, formation energy -3.68 eV per formula unit
Same arrangement of atoms: Co2Ge3Se3, Ir2Ge3Se3, Rh2Ge3Se3, Co2Ge3Te3

### TiIrSn
Space group F-43m (No. 216), 12 atoms in the conventional cell
Cell: a = 6.137 Å
Ti ×4 at 0.7500 0.7500 0.7500; neighbours 4 Ir at 2.66 Å, 6 Sn at 3.07 Å
Sn ×4 at 0.2500 0.2500 0.2500; neighbours 4 Ir at 2.66 Å, 6 Ti at 3.07 Å
Ir ×4 at 0.0000 0.5000 0.0000; neighbours 4 Sn at 2.66 Å, 4 Ti at 2.66 Å
Volume 57.8 Å³ per formula unit, formation energy -1.75 eV per formula unit
Same arrangement of atoms: ZrNiSn, SrCaSi, TaNiIn, HfRuTe